Relaxed crystal structure (calculated, machine-learned potential, ±0.03 eV/atom)

### Mo3WTe2Se2S4
Space group P3m1 (No. 156), 12 atoms in the conventional cell
Cell: a = 3.265 Å, c = 35.623 Å
Te ×1 at 0.6667 0.3333 0.3351; neighbours 3 Mo at 2.68 Å, 6 Te at 3.26 Å
Te ×1 at 0.6667 0.3333 0.2283; neighbours 3 Mo at 2.68 Å, 6 Te at 3.26 Å
Mo ×1 at 0.6667 0.3333 0.0959; neighbours 6 S at 2.42 Å
Mo ×1 at 0.0000 0.0000 0.2817; neighbours 6 Te at 2.68 Å, 6 Mo at 3.26 Å
Mo ×1 at 0.0000 0.0000 0.6505; neighbours 6 S at 2.43 Å
W ×1 at 0.6667 0.3333 0.4747; neighbours 6 Se at 2.52 Å
Se ×1 at 0.0000 0.0000 0.4276; neighbours 3 W at 2.52 Å
Se ×1 at 0.0000 0.0000 0.5218; neighbours 3 W at 2.52 Å
S ×1 at 0.6667 0.3333 0.6934; neighbours 3 Mo at 2.43 Å
S ×1 at 0.0000 0.0000 0.0531; neighbours 3 Mo at 2.42 Å
S ×1 at 0.0000 0.0000 0.1388; neighbours 3 Mo at 2.43 Å
S ×1 at 0.6667 0.3333 0.6076; neighbours 3 Mo at 2.43 Å
Volume 328.8 Å³ per formula unit, formation energy -0.649 eV/atom